## Relaxed crystal structure (calculated, ±5 kJ/mol per atom)

CoH3C6N6
Space group Cm (No. 8), 32 atoms in the conventional cell
Cell: a = 6.403 Å, b = 11.085 Å, c = 5.796 Å, β = 90.01 °
Co ×2 at 0.5098 0.5000 0.0025; neighbours 6 C at 1.88 Å
H ×2 at 0.9868 0.5000 0.5352; neighbours 1 N at 1.07 Å
H ×4 at 0.2358 0.2434 0.4710; neighbours 1 N at 1.08 Å
C ×4 at 0.8876 0.1174 0.8115; neighbours 1 N at 1.16 Å, 1 Co at 1.88 Å
C ×4 at 0.6220 0.6195 0.1962; neighbours 1 N at 1.15 Å, 1 Co at 1.88 Å
C ×2 at 0.7450 0.5000 0.8085; neighbours 1 N at 1.15 Å, 1 Co at 1.88 Å
C ×2 at 0.2680 0.5000 0.1865; neighbours 1 N at 1.16 Å, 1 Co at 1.88 Å
N ×2 at 0.8805 0.5000 0.6778; neighbours 1 H at 1.07 Å, 1 C at 1.15 Å
N ×2 at 0.1244 0.5000 0.3083; neighbours 1 C at 1.16 Å
N ×4 at 0.1843 0.1892 0.3267; neighbours 1 H at 1.08 Å, 1 C at 1.15 Å
N ×4 at 0.3132 0.3139 0.6851; neighbours 1 C at 1.16 Å
Volume 205.7 Å³ per formula unit, formation energy 483 kJ/mol